## Relaxed crystal structures (calculated, ±0.05 eV per atom)

### CaNiAl9
Space group P6_3/mmc (No. 194), 22 atoms in the conventional cell
Cell: a = 7.528 Å, c = 7.915 Å
Ca ×2 at 0.0000 0.0000 0.7500; neighbours 12 Al at 3.28–3.44 Å, 2 Ca at 3.96 Å
Al ×6 at 0.9521 0.4760 0.7500; neighbours 1 Ni at 2.49 Å, 8 Al at 2.75–2.86 Å
Al ×12 at 0.4160 0.2080 0.0167; neighbours 1 Ni at 2.47 Å, 8 Al at 2.72–2.86 Å, 2 Ca at 3.28–3.44 Å
Ni ×2 at 0.6667 0.3333 0.2500; neighbours 9 Al at 2.47–2.49 Å
Volume 194.2 Å³ per formula unit, formation energy -2.62 eV per formula unit

---

### Li2CuGe
Space group F-43m (No. 216), 16 atoms in the conventional cell
Cell: a = 5.913 Å
Li ×4 at 0.0000 0.5000 0.5000; neighbours 4 Li at 2.56 Å, 4 Ge at 2.56 Å, 6 Cu at 2.96 Å
Li ×4 at 0.7500 0.7500 0.7500; neighbours 4 Cu at 2.56 Å, 4 Li at 2.56 Å, 6 Ge at 2.96 Å
Cu ×4 at 0.5000 0.5000 0.5000; neighbours 4 Ge at 2.56 Å, 10 Li at 2.56–2.96 Å
Ge ×4 at 0.7500 0.7500 0.2500; neighbours 10 Li at 2.56–2.96 Å, 4 Cu at 2.56 Å
Volume 51.7 Å³ per formula unit, formation energy -1.26 eV per formula unit
Same arrangement of atoms: Li2AgBi, Na2HgSn, Na2CdPb, Li2AuGa

---

### K2Ca2Si8O23
Space group C2 (No. 5), 70 atoms in the conventional cell
Cell: a = 24.332 Å, b = 6.993 Å, c = 6.452 Å, β = 96.98 °
K ×4 at 0.8694 0.0052 0.7176; neighbours 10 O at 2.78–3.54 Å
Ca ×4 at 0.7399 0.9993 0.0453; neighbours 6 O at 2.24–2.75 Å
Si ×4 at 0.5657 0.0007 0.0063; neighbours 4 O at 1.59–1.62 Å
Si ×4 at 0.6349 0.2827 0.7827; neighbours 4 O at 1.58–1.63 Å
Si ×4 at 0.6441 0.0020 0.4254; neighbours 4 O at 1.58–1.63 Å
Si ×4 at 0.6319 0.7174 0.7848; neighbours 4 O at 1.58–1.64 Å
O ×2 at 0.0000 0.4960 0.0000; neighbours 2 Si at 1.59 Å
O ×4 at 0.5936 0.0438 0.2400; neighbours 2 Si at 1.60–1.63 Å, 1 K at 3.35 Å
O ×4 at 0.6134 0.4988 0.7266; neighbours 2 Si at 1.62 Å, 1 K at 2.95 Å
O ×4 at 0.6871 0.2765 0.9544; neighbours 1 Si at 1.58 Å, 2 Ca at 2.36 Å, 1 K at 3.10 Å
O ×4 at 0.6471 0.1991 0.5586; neighbours 2 Si at 1.62 Å, 1 K at 2.78 Å
O ×4 at 0.5820 0.1683 0.8540; neighbours 2 Si at 1.61–1.63 Å
O ×4 at 0.7001 0.9506 0.3371; neighbours 1 Si at 1.58 Å, 1 Ca at 2.24 Å, 1 K at 3.54 Å
O ×4 at 0.6922 0.7323 0.9043; neighbours 1 Si at 1.58 Å, 2 Ca at 2.32 Å, 1 K at 3.41 Å
O ×4 at 0.6222 0.8278 0.5619; neighbours 2 Si at 1.62 Å, 1 K at 2.91 Å
O ×4 at 0.5863 0.7946 0.9324; neighbours 2 Si at 1.62–1.64 Å, 1 K at 3.12 Å
O ×4 at 0.9908 0.0837 0.5824; neighbours 1 O at 1.20 Å, 1 K at 3.23 Å
O ×4 at 0.7546 0.9965 0.6289; neighbours 1 Ca at 2.75 Å, 1 K at 2.78 Å
Volume 544.8 Å³ per formula unit, formation energy -92.72 eV per formula unit